Mixtures of solids and their lowest-energy products at 0 K (calculated)

US3 + Ga2S3: no products of lower energy found
TlCl3 + 3 Rb ⟶ Tl + 3 RbCl   -10.31 ± 0.14 eV
MgCl2 + AsCl3: no products of lower energy found

* * *

2 Bi2Se3 + 3 Sn → Bi4Se3 + 3 SnSe   -36 ± 11 kcal/mol
3 TcCl4 + 6 Hg → Tc + 3 Hg2Cl2 + 2 TcCl3   -58 ± 10 kcal/mol
Lu2Te3 + 6 K → 2 Lu + 3 K2Te   -64 ± 10 kcal/mol
3 ZrBr4 + 4 Lu → 3 Zr + 4 LuBr3   -235 ± 9 kcal/mol

* * *

Lu2S3 + Pt: no products of lower energy found
PbO2 + 2 Ni -> Pb + 2 NiO   -2.10 ± 0.1 eV
ThO2 + Os: no products of lower energy found
SrS + Lu: no products of lower energy found